# Relaxed crystal structures (calculated, ±0.03 eV per atom)

Cs3ScO3
Space group P2_1/c (No. 14), 28 atoms in the conventional cell
Cell: a = 7.724 Å, b = 14.088 Å, c = 7.221 Å, β = 116.20 °
Cs ×4; neighbours 5 O at 2.88–3.39 Å
Cs ×4; neighbours 4 O at 2.82–3.15 Å
Cs ×4; neighbours 6 O at 2.91–3.55 Å
Sc ×4; neighbours 4 O at 1.95–2.05 Å
O ×4; neighbours 2 Sc at 2.05 Å, 4 Cs at 3.00–3.55 Å
O ×4; neighbours 1 Sc at 1.96 Å, 6 Cs at 2.97–3.53 Å
O ×4; neighbours 1 Sc at 1.95 Å, 5 Cs at 2.82–3.18 Å
Volume 176.3 Å³ per formula unit, formation energy -15.81 eV per formula unit

BaTeO4
Space group Pbcn (No. 60), 24 atoms in the conventional cell
Cell: a = 5.936 Å, b = 13.562 Å, c = 5.021 Å
Ba ×4; neighbours 8 O at 2.64–3.49 Å
Te ×4; neighbours 6 O at 1.84–2.00 Å
O ×8; neighbours 1 Te at 1.84 Å, 3 Ba at 2.64–3.49 Å
O ×8; neighbours 2 Te at 1.96–2.00 Å, 1 Ba at 2.71 Å
Volume 101.0 Å³ per formula unit, formation energy -12.20 eV per formula unit

Sn2P2O7
Space group C2/c (No. 15), 44 atoms in the conventional cell
Cell: a = 10.205 Å, b = 10.112 Å, c = 6.981 Å, β = 122.34 °
Sn ×8; neighbours 5 O at 2.11–2.87 Å
P ×8; neighbours 4 O at 1.51–1.59 Å
O ×8; neighbours 1 P at 1.51 Å, 1 Sn at 2.27 Å
O ×8; neighbours 1 P at 1.52 Å, 2 Sn at 2.21–2.75 Å
O ×8; neighbours 1 P at 1.53 Å, 2 Sn at 2.11–2.87 Å
O ×4; neighbours 2 P at 1.59 Å
Volume 152.1 Å³ per formula unit, formation energy -23.49 eV per formula unit

* * *

# Reactions of SrO with oxides of group 3 (±0.12 eV)

element,reaction,energy per formula unit of product (eV)
Sc,Sc2O3 + SrO = SrSc2O4,-0.32
Y,Y2O3 + SrO = SrY2O4,-0.10
La,La2O3 + SrO = SrLa2O4,0.34

* * *

# Relaxed crystal structures (±0.03 eV/atom)

MgCoSiO4
Space group Pnma (No. 62), 28 atoms in the conventional cell
Cell: a = 10.166 Å, b = 5.983 Å, c = 4.747 Å
Mg ×4 at 0.5000 0.0000 0.0000
Co ×4 at 0.2235 0.7500 0.9912
Si ×4 at 0.4060 0.7500 0.4270
O ×4 at 0.4108 0.7500 0.7657
O ×4 at 0.0525 0.7500 0.2246
O ×8 at 0.3373 0.9673 0.2769
Volume 72.2 Å³ per formula unit, formation energy −2.662 eV/atom

Sr2TbSeO6
Space group Fm-3m (No. 225), 40 atoms in the conventional cell
Cell: a = 8.184 Å
Sr ×8 at 0.2500 0.7500 0.2500
Tb ×4 at 0.0000 0.0000 0.0000
Se ×4 at 0.5000 0.0000 0.0000
O ×24 at 0.7333 0.0000 0.0000
Volume 137.0 Å³ per formula unit, formation energy −2.465 eV/atom
Same arrangement of atoms: Cs2KDyCl6, K2NaNdCl6, Ba2HfUO6, Ba2NiWO6

* * *

# Average Na voltages between lowest structures, 0 K (±0.13 V)

| composition without Na | step | Na per unit of it | voltage against Na metal (V) |
| --- | --- | --- | --- |
| Ni3O4 | Ni3O4 to NaNi3O4 | 0 to 1 | 2.58 |
| Ni3O5 | NaNi3O5 to Na2Ni3O5 | 1 to 2 | 3.00 |
| Rb2MnO4 | Rb2MnO4 to Rb2NaMnO4 | 0 to 1 | 2.66 |

* * *

# Relaxed crystal structures (±0.03 eV/atom)

### Na5Al2Sn2SiP5O24
Space group P1 (No. 1), 117 atoms in the conventional cell
Cell: a = 8.589 Å, b = 8.607 Å, c = 21.613 Å, α = 90.19 °, β = 90.05 °, γ = 119.93 °
Na: neighbours 6 to 8 O at 2.25–3.04 Å
Al: neighbours 6 O at 1.80–2.04 Å
Si: neighbours 4 O at 1.59–1.64 Å
Sn: neighbours 6 O at 1.94–2.09 Å
P: neighbours 4 O at 1.50–1.57 Å
O: neighbours 0 to 1 P at 1.50–1.57 Å, 0 to 1 Al at 1.80–2.04 Å, 0 to 3 Na at 2.25–3.04 Å, 0 to 1 Sn at 1.94–2.09 Å, 0 to 1 Si at 1.59–1.64 Å
Volume 461.5 Å³ per formula unit, formation energy -2.640 eV/atom

### Ba5Nb4O15
Space group P-3m1 (No. 164), 24 atoms in the conventional cell
Cell: a = 5.773 Å, c = 11.738 Å
Ba ×2; neighbours 12 O at 2.74–3.22 Å
Ba ×2; neighbours 12 O at 2.70–2.96 Å
Ba ×1; neighbours 12 O at 2.82–2.89 Å
Nb ×2; neighbours 6 O at 1.93–2.08 Å
Nb ×2; neighbours 6 O at 1.84–2.24 Å
O ×6; neighbours 1 Nb at 1.84 Å, 4 Ba at 2.70–2.93 Å
O ×6; neighbours 2 Nb at 1.93–2.24 Å, 4 Ba at 2.82–3.22 Å
O ×3; neighbours 2 Nb at 2.08 Å, 4 Ba at 2.89–2.96 Å
Volume 338.7 Å³ per formula unit, formation energy -3.239 eV/atom

* * *

### Cu2NdMn5O12
Space group Immm (No. 71), 40 atoms in the conventional cell
Cell: a = 7.259 Å, b = 7.283 Å, c = 7.345 Å
Nd ×2; neighbours 12 O at 2.55–2.57 Å
Mn ×8; neighbours 6 O at 1.92–1.95 Å
Mn ×2; neighbours 4 O at 1.92 Å
Cu ×2; neighbours 4 O at 1.95 Å
Cu ×2; neighbours 4 O at 1.97 Å
O ×8; neighbours 2 Mn at 1.93 Å, 1 Cu at 1.95 Å, 1 Nd at 2.57 Å
O ×8; neighbours 2 Mn at 1.92 Å, 1 Cu at 1.97 Å, 1 Nd at 2.55 Å
O ×8; neighbours 3 Mn at 1.92–1.95 Å, 1 Nd at 2.56 Å
Volume 194.1 Å³ per formula unit, formation energy -2.009 eV/atom

---

### LiCrP2O7
Space group P2_1/c (No. 14), 44 atoms in the conventional cell
Cell: a = 6.866 Å, b = 8.286 Å, c = 9.002 Å, β = 112.01 °
Li ×4; neighbours 6 O at 1.92–2.45 Å
Cr ×4; neighbours 5 O at 1.91–1.96 Å
P ×4; neighbours 4 O at 1.51–1.57 Å
P ×4; neighbours 4 O at 1.48–1.60 Å
O ×4; neighbours 1 P at 1.51 Å, 1 Cr at 1.95 Å, 1 Li at 2.43 Å
O ×4; neighbours 1 P at 1.53 Å, 1 Cr at 1.91 Å, 1 Li at 2.45 Å
O ×4; neighbours 1 P at 1.52 Å, 1 Cr at 1.94 Å, 1 Li at 2.18 Å
O ×4; neighbours 2 P at 1.57–1.60 Å
O ×4; neighbours 1 P at 1.53 Å, 1 Cr at 1.96 Å, 1 Li at 2.03 Å
O ×4; neighbours 1 P at 1.52 Å, 1 Cr at 1.91 Å
O ×4; neighbours 1 P at 1.48 Å, 2 Li at 1.92–2.04 Å
Volume 118.7 Å³ per formula unit, formation energy -2.479 eV/atom

---

### Ce2Nd2O7
Space group Fd-3m (No. 227), 88 atoms in the conventional cell
Cell: a = 10.974 Å
Ce ×16; neighbours 6 O at 2.22 Å
Nd ×16; neighbours 8 O at 2.38–2.56 Å
O ×48; neighbours 2 Ce at 2.22 Å, 2 Nd at 2.56 Å
O ×8; neighbours 4 Nd at 2.38 Å
Volume 165.2 Å³ per formula unit, formation energy -3.709 eV/atom

---

### Cs3Mo5P7O24
Space group P1 (No. 1), 78 atoms in the conventional cell
Cell: a = 9.253 Å, b = 11.939 Å, c = 11.949 Å, α = 119.52 °, β = 90.10 °, γ = 90.14 °
Cs: neighbours 11 O at 2.97–3.72 Å, 1 P at 3.57–3.74 Å
Mo: neighbours 5 to 6 O at 1.97–2.18 Å, 0 to 3 Mo at 2.46–2.85 Å, 0 to 1 P at 2.35–2.50 Å
P: neighbours 0 to 4 O at 1.49–1.62 Å, 0 to 3 Mo at 2.35–2.50 Å, 0 to 3 Cs at 3.57–3.74 Å
O: neighbours 0 to 2 P at 1.49–1.62 Å, 0 to 3 Mo at 1.97–2.18 Å, 1 to 2 Cs at 2.97–3.72 Å
Volume 574.3 Å³ per formula unit, formation energy -2.282 eV/atom